Relaxed crystal structure (calculated, from a machine-learned potential, ±0.7 kcal/mol per atom)

### V5Te4
Space group C2/m (No. 12), 18 atoms in the conventional cell
Cell: a = 13.333 Å, b = 3.958 Å, c = 9.238 Å, β = 131.73 °
V ×2 at 0.0000 0.0000 0.5000; neighbours 8 V at 2.55–2.84 Å, 4 Te at 2.74–2.77 Å
V ×4 at 0.9188 0.5000 0.5720; neighbours 5 V at 2.55–3.21 Å, 5 Te at 2.79–2.87 Å
V ×4 at 0.3248 0.0000 0.2173; neighbours 6 V at 2.57–3.65 Å, 5 Te at 2.75–2.78 Å
Te ×4 at 0.7687 0.5000 0.6928; neighbours 6 V at 2.74–2.87 Å
Te ×4 at 0.0662 0.0000 0.8545; neighbours 6 V at 2.77–2.79 Å
Volume 181.9 Å³ per formula unit, formation energy −92 kcal/mol